# Relaxed crystal structures (computed, ±5 kJ/mol per atom)

### La3Er
Space group I4/mmm (No. 139), 8 atoms in the conventional cell
Cell: a = 5.195 Å, c = 10.448 Å
La ×4 at 0.5000 0.0000 0.7500; neighbours 8 La at 3.67 Å, 4 Er at 3.68 Å
La ×2 at 0.0000 0.0000 0.5000; neighbours 4 Er at 3.67 Å, 8 La at 3.68 Å
Er ×2 at 0.0000 0.0000 0.0000; neighbours 12 La at 3.67 Å
Volume 141.0 Å³ per formula unit, formation energy 12 kJ/mol

---

### Mg2LaEr
Space group Fm-3m (No. 225), 16 atoms in the conventional cell
Cell: a = 7.695 Å
La ×4 at 0.5000 0.0000 0.5000; neighbours 8 Mg at 3.33 Å, 6 Er at 3.85 Å
Er ×4 at 0.0000 0.5000 0.0000; neighbours 8 Mg at 3.33 Å, 6 La at 3.85 Å
Mg ×8 at 0.7500 0.7500 0.2500; neighbours 4 Er at 3.33 Å, 4 La at 3.33 Å
Volume 113.9 Å³ per formula unit, formation energy -42 kJ/mol

---

### La9ErO15
Space group P1 (No. 1), 25 atoms in the conventional cell
Cell: a = 6.744 Å, b = 7.205 Å, c = 9.862 Å, α = 72.35 °, β = 89.92 °, γ = 62.13 °
La ×1 at 0.5636 0.2079 0.5493; neighbours 7 O at 2.36–2.73 Å
La ×1 at 0.3657 0.5982 0.1536; neighbours 7 O at 2.36–2.73 Å
La ×1 at 0.1662 0.0052 0.7466; neighbours 7 O at 2.34–2.77 Å
La ×1 at 0.7670 0.7994 0.9537; neighbours 7 O at 2.35–2.73 Å
La ×1 at 0.0332 0.5973 0.6454; neighbours 7 O at 2.35–2.72 Å
La ×1 at 0.2330 0.1940 0.0510; neighbours 7 O at 2.34–2.72 Å
La ×1 at 0.8379 0.9911 0.2507; neighbours 7 O at 2.34–2.67 Å
La ×1 at 0.6336 0.3960 0.8500; neighbours 7 O at 2.34–2.80 Å
La ×1 at 0.4413 0.7957 0.4458; neighbours 7 O at 2.33–2.77 Å
Er ×1 at 0.9737 0.3856 0.3494; neighbours 7 O at 2.20–2.77 Å
O ×1 at 0.0004 0.9971 0.0038; neighbours 6 La at 2.67–2.77 Å
O ×1 at 0.6866 0.3232 0.3300; neighbours 1 Er at 2.20 Å, 3 La at 2.36–2.50 Å
O ×1 at 0.4002 0.1993 0.7990; neighbours 6 La at 2.69–2.73 Å
O ×1 at 0.9257 0.4821 0.8713; neighbours 4 La at 2.35–2.42 Å
O ×1 at 0.2640 0.1296 0.5203; neighbours 1 Er at 2.20 Å, 3 La at 2.36–2.48 Å
O ×1 at 0.8740 0.9202 0.7302; neighbours 4 La at 2.34–2.47 Å
O ×1 at 0.5227 0.2828 0.0722; neighbours 4 La at 2.35–2.40 Å
O ×1 at 0.1905 0.6003 0.3982; neighbours 5 La at 2.64–2.77 Å, 1 Er at 2.71 Å
O ×1 at 0.1222 0.0866 0.2736; neighbours 1 Er at 2.27 Å, 3 La at 2.34 Å
O ×1 at 0.7202 0.8932 0.4721; neighbours 4 La at 2.33–2.38 Å
O ×1 at 0.4731 0.7167 0.9297; neighbours 4 La at 2.35–2.43 Å
O ×1 at 0.0694 0.5096 0.1403; neighbours 1 Er at 2.21 Å, 3 La at 2.37–2.45 Å
O ×1 at 0.8067 0.4071 0.5910; neighbours 5 La at 2.63–2.80 Å, 1 Er at 2.65 Å
O ×1 at 0.3285 0.6824 0.6686; neighbours 4 La at 2.34–2.43 Å
O ×1 at 0.6011 0.7993 0.2045; neighbours 5 La at 2.61–2.73 Å, 1 Er at 2.77 Å
Volume 398.1 Å³ per formula unit, formation energy -8983 kJ/mol

---

# Relaxed crystal structures (±0.7 kcal/mol per atom)

La9ErO15
Space group Cm (No. 8), 50 atoms in the conventional cell
Cell: a = 13.878 Å, b = 3.901 Å, c = 14.772 Å, β = 94.98 °
La ×2; neighbours 7 O at 2.36–2.73 Å
La ×2; neighbours 7 O at 2.36–2.82 Å
La ×2; neighbours 7 O at 2.35–2.73 Å
La ×2; neighbours 7 O at 2.33–2.76 Å
La ×2; neighbours 7 O at 2.34–2.73 Å
La ×2; neighbours 7 O at 2.34–2.96 Å
La ×2; neighbours 7 O at 2.36–2.68 Å
La ×2; neighbours 7 O at 2.36–2.70 Å
La ×2; neighbours 7 O at 2.32–2.68 Å
Er ×2; neighbours 7 O at 2.21–2.80 Å
O ×2; neighbours 6 La at 2.67–2.82 Å
O ×2; neighbours 2 Er at 2.22 Å, 2 La at 2.38–2.48 Å
O ×2; neighbours 6 La at 2.70–2.76 Å
O ×2; neighbours 4 La at 2.34–2.41 Å
O ×2; neighbours 1 Er at 2.21 Å, 3 La at 2.36–2.46 Å
O ×2; neighbours 4 La at 2.35–2.44 Å
O ×2; neighbours 4 La at 2.36–2.47 Å
O ×2; neighbours 4 La at 2.55–2.68 Å, 2 Er at 2.80 Å
O ×2; neighbours 4 La at 2.32–2.36 Å
O ×2; neighbours 1 Er at 2.26 Å, 3 La at 2.34 Å
O ×2; neighbours 4 La at 2.36–2.41 Å
O ×2; neighbours 4 La at 2.33–2.53 Å
O ×2; neighbours 6 La at 2.63–2.73 Å
O ×2; neighbours 4 La at 2.35–2.41 Å
O ×2; neighbours 1 Er at 2.46 Å, 5 La at 2.68–2.96 Å
Volume 398.4 Å³ per formula unit, formation energy -2147 kcal/mol

LaEr3S6
Space group P2_1/m (No. 11), 20 atoms in the conventional cell
Cell: a = 10.954 Å, b = 3.979 Å, c = 11.263 Å, β = 108.59 °
La ×2; neighbours 8 S at 2.94–3.04 Å
Er ×2; neighbours 7 S at 2.68–2.88 Å
Er ×2; neighbours 6 S at 2.64–2.75 Å
Er ×2; neighbours 6 S at 2.63–2.77 Å
S ×2; neighbours 4 Er at 2.67–2.75 Å
S ×2; neighbours 3 Er at 2.63–2.70 Å, 1 La at 3.00 Å
S ×2; neighbours 4 Er at 2.64–2.84 Å
S ×2; neighbours 2 Er at 2.88 Å, 3 La at 2.94–2.96 Å
S ×2; neighbours 3 Er at 2.75–2.84 Å, 2 La at 3.04 Å
S ×2; neighbours 3 Er at 2.70–2.77 Å, 2 La at 3.04 Å
Volume 232.6 Å³ per formula unit, formation energy -565 kcal/mol